Crystal structures (computed, ±0.03 eV per atom)

### Na6Ti11O24
Space group P1 (No. 1), 41 atoms in the conventional cell
Cell: a = 6.022 Å, b = 6.140 Å, c = 14.892 Å, α = 91.26 °, β = 90.02 °, γ = 119.36 °
Na ×1 at 0.6688 0.3375 0.0848
Na ×1 at 0.6832 0.3639 0.3354
Na ×1 at 0.8380 0.6661 0.5419
Na ×1 at 0.3354 0.6731 0.4146
Na ×1 at 0.3290 0.6592 0.6689
Na ×1 at 0.9860 0.9709 0.7506
Ti ×1 at 0.6733 0.8504 0.2043
Ti ×1 at 0.3303 0.6709 0.0381
Ti ×1 at 0.1808 0.8523 0.2073
Ti ×1 at 0.8492 0.1646 0.5503
Ti ×1 at 0.1681 0.3330 0.2001
Ti ×1 at 0.9988 0.0173 0.3791
Ti ×1 at 0.3527 0.1686 0.5353
Ti ×1 at 0.6492 0.3190 0.7068
Ti ×1 at 0.4876 0.4814 0.8796
Ti ×1 at 0.4938 0.9866 0.8801
Ti ×1 at 0.9918 0.4762 0.8770
O ×1 at 0.8715 0.7434 0.2828
O ×1 at 0.8694 0.1674 0.2783
O ×1 at 0.4789 0.9580 0.1274
O ×1 at 0.4844 0.5393 0.1311
O ×1 at 0.0544 0.5398 0.1315
O ×1 at 0.3454 0.6899 0.2705
O ×1 at 0.7270 0.9031 0.4498
O ×1 at 0.9366 0.4326 0.6344
O ×1 at 0.3015 0.1686 0.2768
O ×1 at 0.6469 0.3029 0.4775
O ×1 at 0.0089 0.0193 0.1382
O ×1 at 0.4894 0.4287 0.6330
O ×1 at 0.5145 0.0274 0.6159
O ×1 at 0.7978 0.1672 0.8043
O ×1 at 0.1693 0.8999 0.4487
O ×1 at 0.7938 0.5899 0.7996
O ×1 at 0.1525 0.3044 0.4673
O ×1 at 0.3706 0.1682 0.8032
O ×1 at 0.6577 0.3164 0.9428
O ×1 at 0.0097 0.0283 0.6066
O ×1 at 0.6138 0.7951 0.9533
O ×1 at 0.3239 0.6480 0.8130
O ×1 at 0.1790 0.7946 0.9528
O ×1 at 0.1871 0.3762 0.9569
Volume 479.7 Å³ per formula unit, formation energy -120.82 eV per formula unit

---

### HoS2
Space group P4/nmm (No. 129), 6 atoms in the conventional cell, origin choice 2
Cell: a = 3.826 Å, c = 7.816 Å
Ho ×2 at 0.2500 0.2500 0.7265
S ×2 at 0.2500 0.7500 0.0000
S ×2 at 0.2500 0.2500 0.3675
Volume 57.2 Å³ per formula unit, formation energy -5.83 eV per formula unit
Same arrangement of atoms: PrSe2, SmS2, NdS2, EuS2

---

### KY3F10
Space group R3m (No. 160), 42 atoms in the conventional cell
Cell: a = 8.764 Å, c = 9.780 Å
K ×3 at 0.3333 0.6667 0.6054
Y ×9 at 0.1623 0.3245 0.3186
F ×18 at 0.9836 0.6357 0.1694
F ×3 at 0.3333 0.6667 0.3297
F ×9 at 0.2376 0.7624 0.9992
Volume 216.8 Å³ per formula unit, formation energy -57.33 eV per formula unit